Relaxed crystal structures (calculated, from a machine-learned potential, ±5 kJ/mol per atom)

PrFeH8C6N6O4
Space group Cmcm (No. 63), 104 atoms in the conventional cell
Cell: a = 7.532 Å, b = 12.856 Å, c = 13.613 Å
Pr ×4 at 0.0000 0.6784 0.7500; neighbours 2 O at 2.44 Å, 6 N at 2.54–2.57 Å
Fe ×4 at 0.0000 0.0000 0.5000; neighbours 6 C at 1.92 Å
H ×8 at 0.0000 0.3152 0.5392; neighbours 1 O at 0.97 Å
H ×8 at 0.0000 0.4210 0.5933; neighbours 1 O at 0.96 Å
H ×16 at 0.1690 0.3090 0.6925; neighbours 1 O at 0.97 Å
C ×16 at 0.8156 0.9554 0.4119; neighbours 1 N at 1.16 Å, 1 Fe at 1.92 Å
C ×8 at 0.0000 0.8622 0.5535; neighbours 1 N at 1.17 Å, 1 Fe at 1.92 Å
N ×16 at 0.2992 0.0723 0.6389; neighbours 1 C at 1.16 Å, 1 Pr at 2.54 Å
N ×8 at 0.0000 0.7787 0.5870; neighbours 1 C at 1.17 Å, 1 Pr at 2.57 Å
O ×8 at 0.0000 0.3468 0.6038; neighbours 2 H at 0.96 Å
O ×8 at 0.7395 0.7906 0.7500; neighbours 2 H at 0.97 Å, 1 Pr at 2.44 Å
Volume 329.5 Å³ per formula unit, formation energy -1373 kJ/mol

Mn3OF5
Space group Cm (No. 8), 36 atoms in the conventional cell
Cell: a = 6.601 Å, b = 6.912 Å, c = 9.640 Å, β = 90.04 °
Mn ×2 at 0.9882 0.0000 0.8232; neighbours 1 O at 2.07 Å, 5 F at 2.09–2.19 Å
Mn ×2 at 0.9827 0.0000 0.4993; neighbours 2 O at 1.78–1.94 Å, 4 F at 2.01–2.11 Å
Mn ×2 at 0.9898 0.0000 0.1776; neighbours 1 O at 2.05 Å, 5 F at 2.11–2.19 Å
Mn ×2 at 0.4919 0.0000 0.9981; neighbours 6 F at 2.04–2.15 Å
Mn ×2 at 0.5213 0.0000 0.6600; neighbours 1 O at 1.81 Å, 5 F at 1.99–2.06 Å
Mn ×2 at 0.5152 0.0000 0.3362; neighbours 1 O at 2.00 Å, 5 F at 2.09–2.15 Å
O ×2 at 0.7954 0.0000 0.6543; neighbours 3 Mn at 1.81–2.07 Å
O ×2 at 0.8166 0.0000 0.3538; neighbours 3 Mn at 1.78–2.05 Å
F ×2 at 0.8011 0.0000 0.9985; neighbours 3 Mn at 2.04–2.13 Å
F ×4 at 0.5014 0.1910 0.8229; neighbours 3 Mn at 2.06–2.15 Å
F ×4 at 0.5030 0.1961 0.5089; neighbours 3 Mn at 1.99–2.15 Å
F ×4 at 0.4986 0.1949 0.1660; neighbours 3 Mn at 2.11–2.13 Å
F ×2 at 0.2089 0.0000 0.6531; neighbours 3 Mn at 2.06–2.19 Å
F ×2 at 0.1996 0.0000 0.3535; neighbours 3 Mn at 2.01–2.19 Å
F ×2 at 0.1836 0.0000 0.9969; neighbours 3 Mn at 2.04–2.16 Å
Volume 110.0 Å³ per formula unit, formation energy -2365 kJ/mol

LiWRh2
Space group I4/mmm (No. 139), 8 atoms in the conventional cell
Cell: a = 4.063 Å, c = 6.544 Å
Li ×2 at 0.5000 0.5000 0.5000; neighbours 8 Rh at 2.61 Å, 6 W at 2.87–3.27 Å
Rh ×4 at 0.0000 0.5000 0.7500; neighbours 4 Li at 2.61 Å, 4 W at 2.61 Å, 6 Rh at 2.87–3.27 Å
W ×2 at 0.5000 0.5000 0.0000; neighbours 8 Rh at 2.61 Å, 6 Li at 2.87–3.27 Å
Volume 54.0 Å³ per formula unit, formation energy -46 kJ/mol
Same arrangement of atoms: Rh2CdSb, ScHfIr2, TiRh2Ga, LiFePt2

Li2SnV3O8
Space group P2_12_12_1 (No. 19), 56 atoms in the conventional cell
Cell: a = 8.255 Å, b = 8.426 Å, c = 8.459 Å
Li ×4 at 0.3758 0.3723 0.1168; neighbours 6 O at 2.05–2.22 Å
Li ×4 at 0.9949 0.4935 0.0037; neighbours 4 O at 1.93–1.99 Å
V ×4 at 0.6300 0.6247 0.1349; neighbours 6 O at 1.90–2.08 Å, 2 V at 2.76–2.80 Å
V ×4 at 0.8519 0.8702 0.1338; neighbours 6 O at 1.72–2.15 Å, 2 V at 2.76–2.83 Å
V ×4 at 0.1336 0.1345 0.1282; neighbours 6 O at 1.89–2.11 Å, 2 V at 2.80–2.83 Å
Sn ×4 at 0.2476 0.7497 0.2452; neighbours 4 O at 1.94–1.97 Å
O ×4 at 0.3625 0.1265 0.1411; neighbours 2 V at 1.89 Å, 2 Li at 1.93–2.08 Å
O ×4 at 0.1161 0.3597 0.1472; neighbours 2 V at 1.87–1.91 Å, 2 Li at 1.93–2.16 Å
O ×4 at 0.8650 0.6405 0.1303; neighbours 3 V at 1.94–2.04 Å, 1 Li at 1.96 Å
O ×4 at 0.6437 0.8709 0.1220; neighbours 2 V at 1.72–2.08 Å, 2 Li at 1.99–2.22 Å
O ×4 at 0.8843 0.1076 0.1254; neighbours 1 Sn at 1.95 Å, 2 V at 2.02–2.07 Å, 1 Li at 2.06 Å
O ×4 at 0.1112 0.8861 0.1101; neighbours 1 Sn at 1.97 Å, 3 V at 2.08–2.15 Å
O ×4 at 0.3864 0.6211 0.1090; neighbours 1 Sn at 1.95 Å, 2 V at 2.02–2.08 Å, 1 Li at 2.10 Å
O ×4 at 0.6235 0.3822 0.1154; neighbours 1 Sn at 1.94 Å, 1 Li at 2.05 Å, 2 V at 2.05–2.07 Å
Volume 147.1 Å³ per formula unit, formation energy -3186 kJ/mol

Relaxed crystal structure (±1.2 kcal/mol per atom)

### LiCa2Pb
Space group Fm-3m (No. 225), 16 atoms in the conventional cell
Cell: a = 7.652 Å
Li ×4 at 0.5000 0.0000 0.0000; neighbours 8 Ca at 3.31 Å
Ca ×8 at 0.2500 0.2500 0.7500; neighbours 4 Pb at 3.31 Å, 4 Li at 3.31 Å, 6 Ca at 3.83 Å
Pb ×4 at 0.5000 0.0000 0.5000; neighbours 8 Ca at 3.31 Å
Volume 112.0 Å³ per formula unit, formation energy -41 kcal/mol
Same arrangement of atoms: LiZnHg2, Pm2PdCu, La2ZnTl, LiY2Os